# Crystal structure (calculated, machine-learned potential, ±0.05 eV/atom)

MnNi6Al
Space group P4/mmm (No. 123), 8 atoms in the conventional cell
Cell: a = 3.555 Å, c = 7.082 Å
Mn ×1; neighbours 12 Ni at 2.51 Å, 4 Mn at 3.55 Å
Al ×1; neighbours 12 Ni at 2.50–2.51 Å
Ni ×1; neighbours 8 Ni at 2.50 Å, 4 Al at 2.51 Å
Ni ×1; neighbours 4 Mn at 2.51 Å, 8 Ni at 2.52 Å
Ni ×4; neighbours 8 Ni at 2.50–2.52 Å, 2 Al at 2.50 Å, 2 Mn at 2.52 Å
Volume 89.5 Å³ per formula unit, formation energy −0.282 eV/atom

# Crystal structures (±3 kJ/mol per atom)

### K3TaF6
Space group P-1 (No. 2), 10 atoms in the conventional cell
Cell: a = 5.990 Å, b = 6.254 Å, c = 6.264 Å, α = 62.99 °, β = 61.46 °, γ = 61.54 °
K ×2 at 0.7455 0.7727 0.7409
K ×1 at 0.5000 0.5000 0.5000
Ta ×1 at 0.0000 0.0000 0.0000
F ×2 at 0.7895 0.3319 0.1011
F ×2 at 0.2868 0.1590 0.6982
F ×2 at 0.1454 0.8363 0.3020
Volume 173.2 Å³ per formula unit, formation energy -2808 kJ/mol

---

### CdTiO3
Space group Pna2_1 (No. 33), 20 atoms in the conventional cell
Cell: a = 5.407 Å, b = 5.276 Å, c = 7.618 Å
Ti ×4 at 0.5092 0.4995 0.5064
Cd ×4 at 0.9599 0.5102 0.7548
O ×4 at 0.7142 0.7958 0.9456
O ×4 at 0.6933 0.8024 0.5435
O ×4 at 0.9698 0.9065 0.2448
Volume 54.3 Å³ per formula unit, formation energy -1223 kJ/mol

---

### MgCuMnO2
Space group Cm (No. 8), 10 atoms in the conventional cell
Cell: a = 5.573 Å, b = 2.981 Å, c = 7.840 Å, β = 97.36 °
Mg ×2 at 0.1599 0.0000 0.2877
Mn ×2 at 0.4126 0.5000 0.9477
Cu ×2 at 0.0391 0.5000 0.5876
O ×2 at 0.0743 0.5000 0.8335
O ×2 at 0.4595 0.0000 0.1768
Volume 64.6 Å³ per formula unit, formation energy -722 kJ/mol

---

### Li4Cr2Fe3Sn3O16
Space group P1 (No. 1), 28 atoms in the conventional cell
Cell: a = 5.979 Å, b = 6.019 Å, c = 9.428 Å, α = 90.02 °, β = 90.20 °, γ = 119.57 °
Li ×1 at 0.6723 0.3242 0.1088
Li ×1 at 0.9869 0.0211 0.0130
Li ×1 at 0.9791 0.0045 0.4992
Li ×1 at 0.3350 0.6647 0.6018
Cr ×1 at 0.6729 0.3261 0.5074
Cr ×1 at 0.3356 0.6624 0.0162
Fe ×1 at 0.8298 0.1682 0.7843
Fe ×1 at 0.6532 0.7972 0.2772
Fe ×1 at 0.1764 0.3457 0.2835
Sn ×1 at 0.8285 0.6617 0.7889
Sn ×1 at 0.3373 0.1675 0.7859
Sn ×1 at 0.1790 0.8339 0.2914
O ×1 at 0.8362 0.6673 0.4044
O ×1 at 0.5190 0.4780 0.6531
O ×1 at 0.6698 0.3293 0.9016
O ×1 at 0.9952 0.9993 0.6836
O ×1 at 0.9969 0.0061 0.1999
O ×1 at 0.3398 0.1752 0.4087
O ×1 at 0.9527 0.4762 0.6525
O ×1 at 0.5233 0.0401 0.6515
O ×1 at 0.1634 0.8383 0.9055
O ×1 at 0.8318 0.1951 0.4099
O ×1 at 0.4874 0.9547 0.1566
O ×1 at 0.0449 0.5212 0.1555
O ×1 at 0.3463 0.6627 0.3991
O ×1 at 0.6686 0.8383 0.9019
O ×1 at 0.4779 0.5086 0.1513
O ×1 at 0.1620 0.3314 0.8995
Volume 295.1 Å³ per formula unit, formation energy -5333 kJ/mol